# Crystal structure (calculated, machine-learned potential, ±0.05 eV per atom)

### Mg14MnC
Space group Pm (No. 6), 16 atoms in the conventional cell
Cell: a = 6.277 Å, b = 8.693 Å, c = 6.277 Å, β = 103.76 °
Mg ×1 at 0.5984 0.5000 0.3979; neighbours 8 Mg at 3.06–3.23 Å
Mg ×1 at 0.0652 0.5000 0.9375; neighbours 10 Mg at 3.05–3.27 Å
Mg ×1 at 0.6457 0.0000 0.8963; neighbours 1 C at 2.38 Å, 8 Mg at 2.82–3.04 Å, 2 Mn at 2.93–3.35 Å
Mg ×1 at 0.5332 0.5000 0.8738; neighbours 11 Mg at 3.06–3.36 Å
Mg ×1 at 0.1036 0.0000 0.3547; neighbours 1 C at 2.38 Å, 8 Mg at 2.82–3.04 Å, 2 Mn at 2.93–3.35 Å
Mg ×1 at 0.1247 0.5000 0.4685; neighbours 11 Mg at 3.05–3.35 Å
Mg ×2 at 0.9477 0.8165 0.6790; neighbours 1 C at 2.49 Å, 10 Mg at 2.89–3.39 Å, 1 Mn at 2.90 Å
Mg ×2 at 0.3212 0.8169 0.0522; neighbours 1 C at 2.49 Å, 10 Mg at 2.89–3.39 Å, 1 Mn at 2.90 Å
Mg ×2 at 0.8327 0.7326 0.1675; neighbours 10 Mg at 2.95–3.39 Å, 1 Mn at 3.01 Å
Mg ×2 at 0.4131 0.7884 0.5867; neighbours 1 C at 2.37 Å, 9 Mg at 2.82–3.28 Å, 1 Mn at 2.89 Å
Mn ×1 at 0.6387 0.0000 0.3616; neighbours 12 Mg at 2.89–3.35 Å
C ×1 at 0.2611 0.0000 0.7390; neighbours 8 Mg at 2.37–2.49 Å
Volume 332.7 Å³ per formula unit, formation energy 2.65 eV per formula unit

# Crystal structures

### GdPd2Ga
Space group Pnma (No. 62), 16 atoms in the conventional cell
Cell: a = 7.316 Å, b = 7.042 Å, c = 5.610 Å
Gd ×4; neighbours 5 Ga at 3.00–3.77 Å, 10 Pd at 3.01–3.59 Å, 4 Gd at 3.84–3.90 Å
Ga ×4; neighbours 6 Pd at 2.52–2.61 Å, 5 Gd at 3.00–3.77 Å
Pd ×8; neighbours 3 Ga at 2.52–2.61 Å, 4 Pd at 2.79–3.07 Å, 5 Gd at 3.01–3.59 Å
Volume 72.3 Å³ per formula unit, formation energy -3.78 eV per formula unit

### LiFe2B2O6
Space group P-1 (No. 2), 44 atoms in the conventional cell
Cell: a = 5.178 Å, b = 5.180 Å, c = 19.731 Å, α = 90.47 °, β = 90.19 °, γ = 119.76 °
Li ×2; neighbours 4 O at 1.86–2.04 Å
Li ×2; neighbours 4 O at 1.87–2.04 Å
Fe ×2; neighbours 5 O at 1.93–2.13 Å
Fe ×2; neighbours 5 O at 1.87–2.07 Å
Fe ×2; neighbours 5 O at 1.87–2.08 Å
Fe ×2; neighbours 5 O at 1.93–2.14 Å
B ×2; neighbours 3 O at 1.35–1.38 Å
B ×2; neighbours 3 O at 1.35–1.40 Å
B ×2; neighbours 3 O at 1.35–1.40 Å
B ×2; neighbours 3 O at 1.36–1.38 Å
O ×2; neighbours 1 B at 1.40 Å, 1 Li at 2.04 Å, 2 Fe at 2.06–2.09 Å
O ×2; neighbours 1 B at 1.38 Å, 2 Fe at 1.91–2.07 Å
O ×2; neighbours 1 B at 1.38 Å, 2 Fe at 1.94–2.02 Å
O ×2; neighbours 1 B at 1.38 Å, 2 Fe at 1.90–2.13 Å
O ×2; neighbours 1 B at 1.38 Å, 1 Li at 2.00 Å, 2 Fe at 2.05–2.14 Å
O ×2; neighbours 1 B at 1.40 Å, 1 Li at 1.96 Å, 2 Fe at 2.07 Å
O ×2; neighbours 1 B at 1.40 Å, 1 Li at 1.97 Å, 2 Fe at 2.08–2.13 Å
O ×2; neighbours 1 B at 1.35 Å, 1 Li at 1.87 Å, 1 Fe at 1.93 Å
O ×2; neighbours 1 B at 1.38 Å, 2 Fe at 1.90–2.14 Å
O ×2; neighbours 1 B at 1.35 Å, 1 Fe at 1.87 Å, 1 Li at 1.96 Å
O ×2; neighbours 1 B at 1.35 Å, 1 Li at 1.86 Å, 1 Fe at 1.93 Å
O ×2; neighbours 1 B at 1.36 Å, 1 Fe at 1.87 Å, 1 Li at 2.04 Å
Volume 114.9 Å³ per formula unit, formation energy -24.13 eV per formula unit

### Na3CrCPO7
Space group P2_1/m (No. 11), 26 atoms in the conventional cell
Cell: a = 5.149 Å, b = 6.541 Å, c = 9.017 Å, β = 90.91 °
Na ×2; neighbours 6 O at 2.32–2.76 Å
Na ×4; neighbours 7 O at 2.26–2.77 Å
Cr ×2; neighbours 5 O at 2.03–2.29 Å
P ×2; neighbours 4 O at 1.52–1.55 Å
C ×2; neighbours 3 O at 1.28–1.30 Å
O ×2; neighbours 1 C at 1.28 Å, 4 Na at 2.26–2.76 Å
O ×2; neighbours 1 C at 1.30 Å, 1 Cr at 2.09 Å, 3 Na at 2.54–2.59 Å
O ×2; neighbours 1 C at 1.28 Å, 3 Na at 2.32–2.45 Å
O ×2; neighbours 1 P at 1.55 Å, 1 Cr at 2.03 Å, 2 Na at 2.39 Å
O ×2; neighbours 1 P at 1.52 Å, 2 Na at 2.26 Å, 1 Cr at 2.29 Å
O ×4; neighbours 1 P at 1.54 Å, 1 Cr at 2.06 Å, 3 Na at 2.45–2.77 Å
Volume 151.8 Å³ per formula unit, formation energy -29.00 eV per formula unit

### CsKMg14
Space group P-6m2 (No. 187), 16 atoms in the conventional cell
Cell: a = 6.883 Å, c = 10.704 Å
Cs ×1; neighbours 18 Mg at 3.44–4.77 Å, 2 K at 5.35 Å
K ×1; neighbours 12 Mg at 3.40–3.44 Å, 2 Cs at 5.35 Å
Mg ×3; neighbours 10 Mg at 3.22–3.47 Å, 2 K at 3.44 Å
Mg ×3; neighbours 8 Mg at 3.32–3.34 Å, 2 Cs at 3.44 Å
Mg ×6; neighbours 8 Mg at 3.12–3.45 Å, 1 K at 3.40 Å, 1 Cs at 3.50 Å
Mg ×2; neighbours 12 Mg at 3.34–3.45 Å, 3 Cs at 4.77 Å
Volume 439.2 Å³ per formula unit, formation energy 3.74 eV per formula unit